Mixtures of solids and their lowest-energy products at 0 K (computed)

2 PbO + 4 Ag2O → 3 Ag + Ag5Pb2O6   −24 ± 7 kcal/mol
NbBr5 + TlBr: no products of lower energy found
GaF3 + CaF2: no products of lower energy found
3 ZnCl2 + 2 Pr → 3 Zn + 2 PrCl3   −197 ± 5 kcal/mol
B2S3 + BeS: no products of lower energy found
3 Hg2I2 + 2 Tm → 6 Hg + 2 TmI3   −191 ± 6 kcal/mol
Na2Te + Os: no products of lower energy found
SbF5 + TcF4: no products of lower energy found
PbSe2 + 2 Mg → Pb + 2 MgSe   −118 ± 4 kcal/mol
4 SbF5 + 5 Hf → 4 Sb + 5 HfF4   −1032 ± 13 kcal/mol


PbTP2O7 in P2_1/c (No. 14): T = Mn, Fe, Co, Cu and Zn (±0.03 eV per atom)

compound  a (Å)  b (Å)  c (Å)   β (°)  energy of formation (eV per formula unit)
PbMnP2O7  5.389  8.423  13.897  112.7  -25.80
PbFeP2O7  5.362  8.280  13.749  112.2  -24.32
PbCoP2O7  5.314  8.270  13.795  112.5  -23.88
PbCuP2O7  5.363  8.176  13.571  112.8  -22.85
PbZnP2O7  5.300  8.254  13.832  112.4  -25.01


Relaxed crystal structures (±1.2 kcal/mol per atom)

Pb5P3O13
Space group P2_1/m (No. 11), 42 atoms in the conventional cell
Cell: a = 9.698 Å, b = 7.317 Å, c = 9.737 Å, β = 119.46 °
P ×2; neighbours 4 O at 1.53 Å
P ×2; neighbours 4 O at 1.53–1.55 Å
P ×2; neighbours 4 O at 1.52–1.56 Å
Pb ×4; neighbours 9 O at 2.54–2.97 Å
Pb ×2; neighbours 7 O at 2.14–2.91 Å
Pb ×2; neighbours 7 O at 2.35–3.02 Å
Pb ×2; neighbours 7 O at 2.46–2.88 Å
O ×2; neighbours 1 P at 1.53 Å, 3 Pb at 2.55–2.91 Å
O ×2; neighbours 1 P at 1.52 Å, 3 Pb at 2.54–3.02 Å
O ×2; neighbours 1 P at 1.53 Å, 3 Pb at 2.54–2.88 Å
O ×2; neighbours 3 Pb at 2.14–2.46 Å
O ×2; neighbours 1 P at 1.54 Å, 3 Pb at 2.53–2.61 Å
O ×2; neighbours 1 P at 1.55 Å, 3 Pb at 2.51–2.63 Å
O ×2; neighbours 1 P at 1.56 Å, 3 Pb at 2.40–2.63 Å
O ×4; neighbours 1 P at 1.55 Å, 3 Pb at 2.49–2.87 Å
O ×4; neighbours 1 P at 1.55 Å, 3 Pb at 2.50–2.82 Å
O ×4; neighbours 1 P at 1.55 Å, 3 Pb at 2.58–2.97 Å
Volume 300.8 Å³ per formula unit, formation energy -930 kcal/mol

Tl2ScMo15S19
Space group P2_1/m (No. 11), 74 atoms in the conventional cell
Cell: a = 9.310 Å, b = 18.728 Å, c = 9.445 Å, β = 119.31 °
Sc ×2; neighbours 6 S at 2.46–2.75 Å
Tl ×4; neighbours 7 S at 2.98–3.59 Å
Mo ×4; neighbours 5 S at 2.43–2.50 Å, 4 Mo at 2.66–2.71 Å
Mo ×4; neighbours 5 S at 2.42–2.53 Å, 4 Mo at 2.66–2.72 Å
Mo ×4; neighbours 5 S at 2.40–2.49 Å, 4 Mo at 2.67–2.72 Å
Mo ×4; neighbours 5 S at 2.40–2.64 Å, 4 Mo at 2.62–2.75 Å
Mo ×4; neighbours 5 S at 2.40–2.60 Å, 4 Mo at 2.62–2.74 Å
Mo ×4; neighbours 5 S at 2.41–2.58 Å, 4 Mo at 2.63–2.72 Å
Mo ×2; neighbours 4 S at 2.42–2.51 Å, 6 Mo at 2.66–2.74 Å
Mo ×2; neighbours 4 S at 2.45–2.48 Å, 6 Mo at 2.65–2.69 Å
Mo ×2; neighbours 4 S at 2.41–2.49 Å, 6 Mo at 2.65–2.75 Å
S ×4; neighbours 4 Mo at 2.41–2.50 Å, 1 Tl at 3.59 Å
S ×4; neighbours 4 Mo at 2.43–2.53 Å, 1 Tl at 3.30 Å
S ×4; neighbours 4 Mo at 2.42–2.52 Å, 1 Tl at 3.36 Å
S ×4; neighbours 4 Mo at 2.41–2.49 Å, 1 Tl at 3.08 Å
S ×4; neighbours 4 Mo at 2.42–2.49 Å, 1 Tl at 3.04 Å
S ×4; neighbours 4 Mo at 2.46–2.53 Å, 1 Sc at 2.75 Å, 1 Tl at 3.14 Å
S ×4; neighbours 3 Mo at 2.40–2.46 Å, 1 Sc at 2.46 Å
S ×4; neighbours 3 Mo at 2.40 Å, 1 Tl at 2.98 Å
S ×2; neighbours 4 Mo at 2.47–2.64 Å, 1 Sc at 2.62 Å
S ×2; neighbours 4 Mo at 2.48–2.60 Å, 1 Sc at 2.66 Å
S ×2; neighbours 4 Mo at 2.44–2.58 Å
Volume 718.1 Å³ per formula unit, formation energy -690 kcal/mol

Mn11Si19
Space group P-4n2 (No. 118), 120 atoms in the conventional cell
Cell: a = 5.474 Å, c = 47.714 Å
Mn ×4; neighbours 8 Si at 2.33–2.45 Å, 4 Mn at 2.96 Å
Mn ×4; neighbours 10 Si at 2.27–3.03 Å, 4 Mn at 2.91–2.93 Å
Mn ×4; neighbours 8 Si at 2.28–2.55 Å, 4 Mn at 2.92–2.96 Å
Mn ×4; neighbours 8 Si at 2.29–2.53 Å, 4 Mn at 2.93–2.96 Å
Mn ×4; neighbours 10 Si at 2.27–3.15 Å, 4 Mn at 2.91–2.95 Å
Mn ×4; neighbours 8 Si at 2.30–2.51 Å, 4 Mn at 2.95–2.96 Å
Mn ×4; neighbours 8 Si at 2.36–2.42 Å, 4 Mn at 2.96 Å
Mn ×4; neighbours 10 Si at 2.28–2.92 Å, 4 Mn at 2.91–2.92 Å
Mn ×2; neighbours 8 Si at 2.38–2.40 Å, 4 Mn at 2.96 Å
Mn ×4; neighbours 8 Si at 2.32–2.48 Å, 4 Mn at 2.96 Å
Mn ×2; neighbours 10 Si at 2.28–2.79 Å, 4 Mn at 2.91 Å
Mn ×4; neighbours 8 Si at 2.34–2.43 Å, 4 Mn at 2.96 Å
Si ×8; neighbours 5 Mn at 2.28–2.57 Å, 3 Si at 2.44–2.63 Å
Si ×8; neighbours 5 Mn at 2.33–3.15 Å, 1 Si at 2.65 Å
Si ×8; neighbours 5 Mn at 2.32–2.92 Å, 1 Si at 2.55 Å
Si ×8; neighbours 5 Mn at 2.31–2.79 Å, 2 Si at 2.50–2.65 Å
Si ×4; neighbours 5 Mn at 2.27–2.59 Å, 3 Si at 2.44–2.57 Å
Si ×8; neighbours 5 Mn at 2.28–2.58 Å, 3 Si at 2.43–2.59 Å
Si ×8; neighbours 5 Mn at 2.32–3.03 Å, 1 Si at 2.60 Å
Si ×8; neighbours 5 Mn at 2.30–2.69 Å, 2 Si at 2.47–2.60 Å
Si ×8; neighbours 5 Mn at 2.29–2.62 Å, 2 Si at 2.45–2.55 Å
Si ×8; neighbours 5 Mn at 2.27–2.58 Å, 3 Si at 2.43–2.58 Å
Volume 357.4 Å³ per formula unit, formation energy -227 kcal/mol

Na3YSi6O15
Space group Cmce (No. 64), 200 atoms in the conventional cell
Cell: a = 14.583 Å, b = 17.604 Å, c = 10.504 Å
Na ×8; neighbours 6 O at 2.36–2.72 Å
Na ×8; neighbours 6 O at 2.22–2.96 Å
Na ×8; neighbours 5 O at 2.53–2.87 Å
Y ×8; neighbours 6 O at 2.20–2.27 Å
Si ×16; neighbours 4 O at 1.57–1.65 Å
Si ×16; neighbours 4 O at 1.58–1.64 Å
Si ×16; neighbours 4 O at 1.58–1.64 Å
O ×16; neighbours 1 Si at 1.58 Å, 1 Y at 2.20 Å, 1 Na at 2.36 Å
O ×16; neighbours 2 Si at 1.64 Å, 1 Na at 2.46 Å
O ×16; neighbours 2 Si at 1.62 Å
O ×8; neighbours 2 Si at 1.64 Å, 1 Na at 2.53 Å
O ×16; neighbours 1 Si at 1.57 Å, 1 Y at 2.22 Å, 1 Na at 2.22 Å
O ×16; neighbours 1 Si at 1.58 Å, 2 Na at 2.25–2.64 Å, 1 Y at 2.27 Å
O ×8; neighbours 2 Si at 1.61 Å, 1 Na at 2.60 Å
O ×8; neighbours 2 Si at 1.63 Å, 1 Na at 2.87 Å
O ×16; neighbours 2 Si at 1.63 Å, 2 Na at 2.72–2.96 Å
Volume 337.1 Å³ per formula unit, formation energy -1797 kcal/mol

Sm26Co11Ga6
Space group P4/mbm (No. 127), 86 atoms in the conventional cell
Cell: a = 11.550 Å, c = 14.934 Å
Sm ×16; neighbours 3 Co at 2.66–2.96 Å, 3 Ga at 3.05–3.33 Å, 10 Sm at 3.37–4.85 Å
Sm ×4; neighbours 5 Co at 2.76–4.02 Å, 10 Sm at 3.53–3.59 Å
Sm ×16; neighbours 5 Co at 2.87–3.43 Å, 1 Ga at 3.19 Å, 11 Sm at 3.43–4.94 Å
Sm ×8; neighbours 2 Co at 2.93 Å, 4 Ga at 3.10–3.57 Å, 11 Sm at 3.29–4.85 Å
Sm ×4; neighbours 4 Co at 2.83–3.21 Å, 2 Ga at 3.30 Å, 12 Sm at 3.33–4.76 Å
Sm ×4; neighbours 4 Ga at 3.02–3.04 Å, 10 Sm at 3.33–3.90 Å
Ga ×8; neighbours 1 Co at 2.81 Å, 10 Sm at 3.02–3.57 Å
Ga ×4; neighbours 10 Sm at 3.04–3.33 Å
Co ×4; neighbours 9 Sm at 2.83–4.02 Å, 1 Co at 3.06 Å
Co ×8; neighbours 8 Sm at 2.66–3.43 Å, 1 Ga at 2.81 Å
Co ×4; neighbours 2 Co at 2.54–2.87 Å, 8 Sm at 2.93–2.96 Å
Co ×4; neighbours 2 Co at 2.87–3.33 Å, 8 Sm at 2.89–2.96 Å
Co ×2; neighbours 8 Sm at 3.03 Å, 2 Co at 3.33 Å
Volume 996.2 Å³ per formula unit, formation energy -292 kcal/mol

HfPtPb
Space group F-43m (No. 216), 12 atoms in the conventional cell
Cell: a = 6.420 Å
Hf ×4; neighbours 4 Pb at 2.78 Å, 6 Pt at 3.21 Å
Pt ×4; neighbours 4 Pb at 2.78 Å, 6 Hf at 3.21 Å
Pb ×4; neighbours 4 Pt at 2.78 Å, 4 Hf at 2.78 Å
Volume 66.1 Å³ per formula unit, formation energy 5 kcal/mol
Same arrangement of atoms: NbPtAl, NbRuSb, TaRuBi, NbCoSn